## Crystal structures (computed, ±1.5 kcal/mol per atom)

### NaH12C3TeO3
Space group P-31c (No. 163), 80 atoms in the conventional cell
Cell: a = 8.440 Å, c = 13.239 Å
Na ×2 at 0.0000 0.0000 0.2500; neighbours 6 O at 2.41 Å
Na ×2 at 0.0000 0.0000 0.0000; neighbours 6 O at 2.42 Å
Te ×4 at 0.3333 0.6667 0.8539; neighbours 1 Te at 2.75 Å
H ×12 at 0.7215 0.5532 0.5443; neighbours 1 C at 1.09 Å
H ×12 at 0.6325 0.9112 0.1277; neighbours 1 C at 1.09 Å
H ×12 at 0.3153 0.8402 0.1769; neighbours 1 C at 1.09 Å
H ×12 at 0.7701 0.1044 0.3708; neighbours 1 O at 0.98 Å
C ×12 at 0.3849 0.1600 0.6179; neighbours 3 H at 1.09 Å, 1 O at 1.43 Å
O ×12 at 0.2083 0.9996 0.6252; neighbours 1 H at 0.98 Å, 1 C at 1.43 Å, 2 Na at 2.41 Å
Volume 204.2 Å³ per formula unit, formation energy -262 kcal/mol

### NaU2H5C4O15
Space group Pnma (No. 62), 108 atoms in the conventional cell
Cell: a = 9.065 Å, b = 13.125 Å, c = 11.670 Å
Na ×4 at 0.3773 0.2500 0.9547; neighbours 8 O at 2.34–2.69 Å
U ×8 at 0.7705 0.0876 0.8896; neighbours 7 O at 1.78–2.45 Å
H ×4 at 0.9614 0.2500 0.9214; neighbours 1 O at 0.98 Å
H ×8 at 0.3879 0.1915 0.1864; neighbours 1 O at 0.97 Å
H ×8 at 0.0941 0.1920 0.0704; neighbours 1 O at 0.96 Å
C ×8 at 0.7843 0.0521 0.1635; neighbours 2 O at 1.25 Å, 1 C at 1.53 Å
C ×8 at 0.7353 0.9487 0.1164; neighbours 2 O at 1.25 Å, 1 C at 1.53 Å
O ×8 at 0.5854 0.1325 0.8972; neighbours 1 U at 1.78 Å, 1 Na at 2.53 Å
O ×8 at 0.9555 0.0434 0.8821; neighbours 1 U at 1.78 Å
O ×8 at 0.8068 0.1206 0.0917; neighbours 1 C at 1.25 Å, 1 U at 2.42 Å
O ×8 at 0.7979 0.0584 0.2703; neighbours 1 C at 1.26 Å, 1 U at 2.45 Å
O ×8 at 0.7145 0.9428 0.0106; neighbours 1 C at 1.25 Å, 1 U at 2.42 Å, 1 Na at 2.69 Å
O ×8 at 0.7196 0.8775 0.1868; neighbours 1 C at 1.25 Å, 1 U at 2.41 Å, 1 Na at 2.51 Å
O ×4 at 0.8601 0.2500 0.8922; neighbours 1 H at 0.98 Å, 2 U at 2.28 Å
O ×4 at 0.4329 0.2500 0.1503; neighbours 2 H at 0.97 Å, 1 Na at 2.34 Å
O ×4 at 0.1146 0.2500 0.0223; neighbours 2 H at 0.96 Å, 1 Na at 2.51 Å
Volume 347.1 Å³ per formula unit, formation energy -1169 kcal/mol